Crystal structures of Mo3C2 (computed, ±7 meV/atom)

a) P-3m1, 57.4 Å³ per formula unit, energy above the lowest 0 meV/atom; a = 3.018 Å, c = 7.281 Å
   Mo (0.333, 0.667, 0.161): 3 C at 2.09 Å, 12 Mo at 2.92–3.02 Å
   Mo (0.000, 0.000, 0.500): 6 C at 2.18 Å, 12 Mo at 3.02 Å
   C (0.333, 0.667, 0.680): 6 Mo at 2.09–2.18 Å
b) P-3m1, 57.8 Å³ per formula unit, energy above the lowest 34 meV/atom; a = 3.039 Å, c = 14.449 Å
   Mo (0.000, 0.000, 0.245): 3 C at 2.07 Å, 12 Mo at 2.92–3.04 Å
   Mo (0.333, 0.667, 0.409): 6 C at 2.17–2.19 Å, 12 Mo at 2.95–3.15 Å
   Mo (0.667, 0.333, 0.917): 3 C at 2.13 Å, 12 Mo at 2.92–3.04 Å
   C (0.667, 0.333, 0.321): 6 Mo at 2.07–2.17 Å
   C (0.000, 0.000, 0.500): 6 Mo at 2.19 Å
   C (0.000, 0.000, 0.000): 6 Mo at 2.13 Å

Crystal structures of Mo3C8N2S13 (±17 kJ/mol)

a) P1, 507.3 Å³ per formula unit, energy above the lowest 185.1 kJ/mol
   Mo: 7 S at 2.37–2.52 Å, 2 Mo at 2.69–2.71 Å
   C: 1 to 3 C at 1.42–1.75 Å, 0 to 1 N at 1.36–1.64 Å, 0 to 1 S at 1.75 Å
   S: 0 to 1 C at 1.75 Å, 0 to 1 S at 2.02–2.04 Å, 1 to 3 Mo at 2.37–2.52 Å
   N: 3 C at 1.36–1.64 Å
b) P1, 507.9 Å³ per formula unit, energy above the lowest 0.0 kJ/mol
   Mo: 7 S at 2.35–2.62 Å, 2 Mo at 2.66–2.71 Å
   C: 2 C at 1.41–1.62 Å, 0 to 1 N at 1.40–1.56 Å, 0 to 1 S at 1.73–1.77 Å
   S: 0 to 1 C at 1.73–1.77 Å, 0 to 1 S at 2.02–2.04 Å, 1 to 3 Mo at 2.35–2.62 Å
   N: 3 C at 1.40–1.56 Å

Crystal structures of Mo3H12C4NO10 (±7 meV/atom)

A) P-1, 324.9 Å³ per formula unit, energy above the lowest 1 meV/atom; a = 9.096 Å, b = 9.107 Å, c = 10.120 Å, α = 63.5 °, β = 63.4 °, γ = 90.0 °
   Mo: 6 O at 1.68–2.33 Å
   H: 1 C at 1.09 Å
   C: 3 H at 1.09 Å, 1 N at 1.49 Å
   N: 4 C at 1.49 Å
   O: 0 to 6 Mo at 1.68–2.33 Å
B) P-1, 320.9 Å³ per formula unit, energy above the lowest 0 meV/atom; a = 8.757 Å, b = 9.001 Å, c = 9.990 Å, α = 65.4 °, β = 67.5 °, γ = 68.8 °
   Mo: 6 O at 1.68–2.33 Å
   H: 1 C at 1.09 Å
   C: 3 H at 1.09 Å, 1 N at 1.49 Å
   N: 4 C at 1.49 Å
   O: 0 to 6 Mo at 1.68–2.33 Å

Crystal structures of Mo3O10

A) P-3, 181.3 Å³ per formula unit, energy above the lowest 0 meV/atom; a = 10.616 Å, c = 3.715 Å
   Mo: 6 O at 1.67–2.37 Å
   O: 0 to 3 Mo at 1.67–2.37 Å, 0 to 1 O at 1.21 Å
B) P1, 184.7 Å³ per formula unit, energy above the lowest 276 meV/atom; a = 7.219 Å, b = 7.606 Å, c = 7.703 Å, α = 60.9 °, β = 89.8 °, γ = 89.9 °
   Mo: 6 O at 1.72–2.23 Å
   O: 1 to 2 Mo at 1.72–2.23 Å

Crystal structures of Mo3O8 (±7 kJ/mol)

a) Cm, 135.9 Å³ per formula unit, energy above the lowest 80.0 kJ/mol; a = 9.655 Å, b = 5.712 Å, c = 5.635 Å, β = 119.0 °
   Mo: 6 O at 1.73–2.32 Å, 0 to 1 Mo at 2.60 Å
   O: 2 to 3 Mo at 1.73–2.32 Å

b) Cm, 139.8 Å³ per formula unit, energy above the lowest 0.0 kJ/mol; a = 9.826 Å, b = 5.879 Å, c = 5.057 Å, β = 106.9 °
   Mo: 6 O at 1.73–2.24 Å, 0 to 1 Mo at 2.52 Å
   O: 2 to 3 Mo at 1.73–2.24 Å

c) C2/m, 137.8 Å³ per formula unit, energy above the lowest 81.5 kJ/mol; a = 10.752 Å, b = 5.704 Å, c = 9.891 Å, β = 114.7 °
   Mo: 6 O at 1.72–2.31 Å, 0 to 1 Mo at 2.61 Å
   O: 2 to 3 Mo at 1.72–2.31 Å

d) Cm, 139.3 Å³ per formula unit, energy above the lowest 81.8 kJ/mol; a = 10.757 Å, b = 5.699 Å, c = 9.090 Å, β = 90.1 °
   Mo: 6 O at 1.72–2.38 Å, 0 to 1 Mo at 2.61 Å
   O: 2 to 3 Mo at 1.72–2.38 Å

Crystal structures of Mo3Se2S4 (±1.4 kcal/mol)

1) P-6m2, 244.2 Å³ per formula unit, energy above the lowest 0.0 kcal/mol; a = 3.187 Å, c = 27.771 Å
   Mo: 0 to 6 S at 2.41 Å, 0 to 6 Se at 2.50 Å
   Se: 3 Mo at 2.50 Å
   S: 3 Mo at 2.41 Å
2) P3m1, 240.1 Å³ per formula unit, energy above the lowest 0.2 kcal/mol; a = 3.188 Å, c = 27.281 Å
   Mo: 0 to 6 S at 2.41 Å, 0 to 6 Se at 2.50 Å
   Se: 3 Mo at 2.50 Å
   S: 3 Mo at 2.41 Å